Relaxed crystal structure (computed, from a machine-learned potential, ±0.7 kcal/mol per atom)

Cs2MoSe4
Space group Pnma (No. 62), 28 atoms in the conventional cell
Cell: a = 10.289 Å, b = 7.377 Å, c = 12.968 Å
Cs ×4 at 0.4584 0.7500 0.6600; neighbours 9 Se at 3.53–3.74 Å
Cs ×4 at 0.1590 0.7500 0.3955; neighbours 11 Se at 3.72–4.59 Å
Mo ×4 at 0.2513 0.7500 0.0795; neighbours 4 Se at 2.30–2.32 Å
Se ×4 at 0.2917 0.7500 0.9042; neighbours 1 Mo at 2.31 Å, 5 Cs at 3.53–4.59 Å
Se ×4 at 0.5294 0.7500 0.3868; neighbours 1 Mo at 2.32 Å, 5 Cs at 3.62–3.90 Å
Se ×8 at 0.1543 0.5027 0.6520; neighbours 1 Mo at 2.30 Å, 5 Cs at 3.62–4.14 Å
Volume 246.1 Å³ per formula unit, formation energy -154 kcal/mol


Relaxed crystal structures (±3 kJ/mol per atom)

### Na8La2Hf2Si5SO24
Space group P1 (No. 1), 126 atoms in the conventional cell
Cell: a = 9.180 Å, b = 9.214 Å, c = 22.187 Å, α = 90.13 °, β = 90.19 °, γ = 119.58 °
Na: neighbours 5 to 8 O at 2.19–3.04 Å
La: neighbours 7 to 8 O at 2.25–3.08 Å
Hf: neighbours 6 O at 1.95–2.41 Å
Si: neighbours 4 O at 1.59–1.68 Å
S: neighbours 4 O at 1.45–1.51 Å
O: neighbours 0 to 1 Si at 1.59–1.68 Å, 0 to 3 Na at 2.19–3.04 Å, 0 to 2 La at 2.25–3.08 Å, 0 to 1 Hf at 1.95–2.41 Å, 0 to 1 S at 1.45–1.51 Å
Volume 544.0 Å³ per formula unit, formation energy -11916 kJ/mol

---

### MnF2
Space group Pbcn (No. 60), 12 atoms in the conventional cell
Cell: a = 4.906 Å, b = 5.805 Å, c = 5.356 Å
Mn ×4 at 0.5000 0.6688 0.7500; neighbours 6 F at 2.08–2.16 Å
F ×8 at 0.7277 0.6073 0.0794; neighbours 3 Mn at 2.08–2.16 Å
Volume 38.1 Å³ per formula unit, formation energy -865 kJ/mol